# Crystal structures (computed, ±0.07 eV per atom)

### H13B10I
Space group P2_1/c (No. 14), 96 atoms in the conventional cell
Cell: a = 7.097 Å, b = 14.348 Å, c = 10.541 Å, β = 117.59 °
B ×4 at 0.7449 0.8110 0.5168; neighbours 1 H at 1.19 Å, 5 B at 1.74–1.77 Å
B ×4 at 0.7596 0.9248 0.5864; neighbours 1 H at 1.18 Å, 5 B at 1.72–1.79 Å
B ×4 at 0.9900 0.8718 0.5932; neighbours 1 H at 1.18 Å, 5 B at 1.74–1.77 Å
B ×4 at 0.9872 0.7483 0.5975; neighbours 1 H at 1.19 Å, 5 B at 1.72–1.78 Å
B ×4 at 0.6185 0.8334 0.6215; neighbours 2 H at 1.18–1.32 Å, 4 B at 1.74–1.97 Å
B ×4 at 0.7670 0.9189 0.7517; neighbours 2 H at 1.33 Å, 3 B at 1.72–1.78 Å, 1 I at 2.14 Å
B ×4 at 0.0103 0.9308 0.7436; neighbours 2 H at 1.18–1.32 Å, 4 B at 1.74–1.97 Å
B ×4 at 0.1603 0.8140 0.7512; neighbours 2 H at 1.18–1.31 Å, 4 B at 1.75–1.97 Å
B ×4 at 0.0388 0.7086 0.7644; neighbours 3 H at 1.18–1.34 Å, 3 B at 1.72–1.78 Å
B ×4 at 0.7701 0.7169 0.6295; neighbours 2 H at 1.18–1.31 Å, 4 B at 1.75–1.97 Å
H ×4 at 0.6269 0.7983 0.3938; neighbours 1 B at 1.19 Å
H ×4 at 0.6782 0.9887 0.5099; neighbours 1 B at 1.18 Å
H ×4 at 0.0761 0.9097 0.5345; neighbours 1 B at 1.18 Å
H ×4 at 0.0443 0.7039 0.5267; neighbours 1 B at 1.19 Å
H ×4 at 0.4329 0.8288 0.5798; neighbours 1 B at 1.18 Å
H ×4 at 0.1144 0.9983 0.7911; neighbours 1 B at 1.18 Å
H ×4 at 0.3475 0.8181 0.8029; neighbours 1 B at 1.18 Å
H ×4 at 0.6657 0.6486 0.5887; neighbours 1 B at 1.18 Å
H ×4 at 0.1275 0.6409 0.8269; neighbours 1 B at 1.18 Å
H ×4 at 0.7032 0.8329 0.7625; neighbours 2 B at 1.32–1.34 Å
H ×4 at 0.9679 0.8998 0.8457; neighbours 2 B at 1.32 Å
H ×4 at 0.1206 0.7809 0.8525; neighbours 2 B at 1.31–1.33 Å
H ×4 at 0.8547 0.7140 0.7697; neighbours 2 B at 1.31–1.34 Å
I ×4 at 0.6380 0.0147 0.8470; neighbours 1 B at 2.14 Å
Volume 237.8 Å³ per formula unit, formation energy -1.68 eV per formula unit

### LiFe2P5O16
Space group Pc (No. 7), 48 atoms in the conventional cell
Cell: a = 7.507 Å, b = 9.385 Å, c = 10.202 Å, β = 111.98 °
Li ×2 at 0.8670 0.1225 0.2700; neighbours 3 O at 1.89–2.00 Å
Fe ×2 at 0.3814 0.6358 0.5315; neighbours 6 O at 1.93–2.09 Å
Fe ×2 at 0.9484 0.8641 0.1417; neighbours 6 O at 1.89–2.22 Å
P ×2 at 0.6275 0.3619 0.6287; neighbours 4 O at 1.49–1.61 Å
P ×2 at 0.5739 0.7979 0.8708; neighbours 4 O at 1.47–1.59 Å
P ×2 at 0.2948 0.3737 0.7001; neighbours 4 O at 1.50–1.63 Å
P ×2 at 0.1270 0.9122 0.4808; neighbours 4 O at 1.49–1.62 Å
P ×2 at 0.5173 0.0463 0.0093; neighbours 4 O at 1.48–1.60 Å
O ×2 at 0.7902 0.8134 0.9279; neighbours 1 P at 1.51 Å, 1 Li at 2.00 Å, 1 Fe at 2.11 Å
O ×2 at 0.5066 0.3152 0.7169; neighbours 2 P at 1.56–1.63 Å
O ×2 at 0.3150 0.5655 0.3410; neighbours 1 P at 1.50 Å, 1 Fe at 1.93 Å
O ×2 at 0.4856 0.7386 0.7279; neighbours 1 P at 1.47 Å, 1 Fe at 2.09 Å
O ×2 at 0.3341 0.9910 0.5433; neighbours 2 P at 1.58–1.62 Å
O ×2 at 0.4853 0.9520 0.8718; neighbours 2 P at 1.59 Å
O ×2 at 0.5165 0.1995 0.9734; neighbours 1 P at 1.48 Å, 1 Fe at 2.05 Å
O ×2 at 0.5114 0.7124 0.9789; neighbours 2 P at 1.57–1.61 Å
O ×2 at 0.0232 0.0369 0.0723; neighbours 1 P at 1.50 Å, 1 Fe at 1.93 Å
O ×2 at 0.2442 0.4841 0.5851; neighbours 1 P at 1.50 Å, 1 Fe at 1.95 Å
O ×2 at 0.1566 0.7548 0.4874; neighbours 1 P at 1.49 Å, 1 Fe at 1.93 Å
O ×2 at 0.0336 0.9645 0.3288; neighbours 1 P at 1.52 Å, 1 Li at 1.89 Å, 1 Fe at 2.01 Å
O ×2 at 0.1693 0.2421 0.6577; neighbours 1 P at 1.51 Å, 1 Fe at 1.89 Å
O ×2 at 0.8213 0.7042 0.1916; neighbours 1 P at 1.49 Å, 1 Fe at 1.94 Å
O ×2 at 0.6925 0.9917 0.1268; neighbours 1 P at 1.50 Å, 1 Li at 1.98 Å, 1 Fe at 2.22 Å
O ×2 at 0.6215 0.4811 0.1066; neighbours 1 P at 1.49 Å, 1 Fe at 2.00 Å
Volume 333.3 Å³ per formula unit, formation energy -55.92 eV per formula unit

### Na3ThB24
Space group P4/mmm (No. 123), 28 atoms in the conventional cell
Cell: a = 4.135 Å, c = 16.565 Å
Na ×2 at 0.5000 0.5000 0.2666; neighbours 12 B at 2.86–2.98 Å, 5 Na at 3.87–4.14 Å, 1 Th at 4.42 Å
Na ×1 at 0.5000 0.5000 0.5000; neighbours 24 B at 3.04 Å, 6 Na at 3.87–4.14 Å
Th ×1 at 0.5000 0.5000 0.0000; neighbours 24 B at 3.02 Å, 4 Th at 4.14 Å, 2 Na at 4.42 Å
B ×2 at 0.0000 0.0000 0.0492; neighbours 5 B at 1.63–1.74 Å, 4 Th at 3.04 Å
B ×2 at 0.0000 0.0000 0.2997; neighbours 5 B at 1.67–1.76 Å, 4 Na at 2.98 Å
B ×2 at 0.0000 0.0000 0.5498; neighbours 5 B at 1.65–1.77 Å, 4 Na at 3.04 Å
B ×2 at 0.0000 0.0000 0.8009; neighbours 5 B at 1.67–1.76 Å
B ×8 at 0.0000 0.2989 0.8768; neighbours 5 B at 1.66–1.76 Å, 2 Th at 3.02 Å
B ×8 at 0.0000 0.3013 0.3746; neighbours 5 B at 1.64–1.77 Å, 4 Na at 2.86–3.04 Å
Volume 283.3 Å³ per formula unit, formation energy -4.95 eV per formula unit

### Mg14CrBO16
Space group Pmm2 (No. 25), 32 atoms in the conventional cell
Cell: a = 8.464 Å, b = 8.480 Å, c = 4.144 Å
Mg ×1 at 0.5000 0.0000 0.9941; neighbours 6 O at 2.06–2.18 Å
Mg ×1 at 0.5000 0.5000 0.9951; neighbours 6 O at 1.94–2.18 Å
Mg ×2 at 0.0000 0.2596 0.4914; neighbours 6 O at 2.08–2.20 Å
Mg ×2 at 0.5000 0.2521 0.4944; neighbours 6 O at 2.07–2.15 Å
Mg ×2 at 0.2503 0.0000 0.4942; neighbours 6 O at 2.07–2.13 Å
Mg ×2 at 0.2518 0.5000 0.4945; neighbours 6 O at 2.07–2.26 Å
Mg ×4 at 0.2486 0.2569 0.9948; neighbours 6 O at 2.07–2.18 Å
Cr ×1 at 0.0000 0.0000 0.9934; neighbours 6 O at 1.92–2.07 Å
B ×1 at 0.0000 0.5000 0.9967; neighbours 1 O at 1.33 Å
O ×2 at 0.2422 0.0000 0.9941; neighbours 1 Cr at 2.05 Å, 5 Mg at 2.07–2.18 Å
O ×2 at 0.2703 0.5000 0.9958; neighbours 5 Mg at 1.94–2.08 Å
O ×4 at 0.2464 0.2516 0.4943; neighbours 6 Mg at 2.07–2.15 Å
O ×1 at 0.0000 0.0000 0.4936; neighbours 2 Cr at 2.07 Å, 4 Mg at 2.12–2.20 Å
O ×1 at 0.0000 0.5000 0.6765; neighbours 1 B at 1.33 Å, 4 Mg at 2.18–2.26 Å
O ×1 at 0.5000 0.0000 0.4942; neighbours 6 Mg at 2.07–2.14 Å
O ×1 at 0.5000 0.5000 0.4951; neighbours 6 Mg at 2.07–2.10 Å
O ×2 at 0.0000 0.2259 0.9939; neighbours 1 Cr at 1.92 Å, 4 Mg at 2.08–2.12 Å
O ×2 at 0.5000 0.2429 0.9944; neighbours 6 Mg at 2.06–2.18 Å
Volume 297.4 Å³ per formula unit, formation energy -91.13 eV per formula unit